Crystal structures (calculated, from a machine-learned potential, ±0.05 eV/atom)

KLiMg6O7
Space group P4mm (No. 99), 15 atoms in the conventional cell
Cell: a = 4.411 Å, c = 8.640 Å
K ×1 at 0.0000 0.0000 0.9884; neighbours 6 O at 2.22–2.42 Å
Li ×1 at 0.5000 0.5000 0.9835; neighbours 5 O at 2.00–2.23 Å
Mg ×1 at 0.0000 0.0000 0.4929; neighbours 6 O at 1.94–2.21 Å
Mg ×1 at 0.5000 0.5000 0.5269; neighbours 5 O at 1.94–2.25 Å
Mg ×2 at 0.0000 0.5000 0.2401; neighbours 4 O at 1.90–2.22 Å
Mg ×2 at 0.0000 0.5000 0.7724; neighbours 6 O at 2.14–2.55 Å
O ×1 at 0.0000 0.0000 0.2686; neighbours 5 Mg at 1.94–2.22 Å, 1 K at 2.42 Å
O ×1 at 0.0000 0.0000 0.7170; neighbours 5 Mg at 1.94–2.26 Å, 1 K at 2.35 Å
O ×1 at 0.5000 0.5000 0.7519; neighbours 5 Mg at 1.94–2.21 Å, 1 Li at 2.00 Å
O ×2 at 0.0000 0.5000 0.0205; neighbours 2 Mg at 1.90–2.14 Å, 2 K at 2.22 Å, 2 Li at 2.23 Å
O ×2 at 0.0000 0.5000 0.4774; neighbours 6 Mg at 2.05–2.55 Å
Volume 168.1 Å³ per formula unit, formation energy -2.267 eV/atom

Li8MnO6
Space group P6_3cm (No. 185), 30 atoms in the conventional cell
Cell: a = 5.439 Å, c = 10.790 Å
Li ×6 at 0.6923 0.6923 0.2661; neighbours 4 O at 1.96–1.97 Å
Li ×6 at 0.6135 0.6135 0.6319; neighbours 4 O at 1.93–2.14 Å
Li ×4 at 0.6667 0.3333 0.9025; neighbours 4 O at 1.95–1.99 Å
Mn ×2 at 0.0000 0.0000 0.4924; neighbours 4 O at 1.74–1.92 Å
O ×6 at 0.6923 0.6923 0.4490; neighbours 1 Mn at 1.74 Å, 4 Li at 1.95–2.02 Å
O ×4 at 0.6667 0.3333 0.7183; neighbours 7 Li at 1.93–1.99 Å
O ×2 at 0.0000 0.0000 0.6707; neighbours 1 Mn at 1.92 Å, 6 Li at 1.96–2.14 Å
Volume 138.2 Å³ per formula unit, formation energy -2.037 eV/atom
Same arrangement of atoms: Li8GeO6, Li8CrO6, Li8ZrO6, Li8CoO6

Ag2ZnCd
Space group Imm2 (No. 44), 8 atoms in the conventional cell
Cell: a = 3.930 Å, b = 4.046 Å, c = 8.494 Å
Zn ×2 at 0.0000 0.0000 0.8767; neighbours 8 Ag at 2.82–2.96 Å, 4 Cd at 2.89–2.93 Å
Cd ×2 at 0.0000 0.5000 0.1266; neighbours 8 Ag at 2.82–2.92 Å, 4 Zn at 2.89–2.93 Å
Ag ×2 at 0.5000 0.0000 0.1229; neighbours 4 Cd at 2.82 Å, 4 Zn at 2.87–2.96 Å, 4 Ag at 2.90–2.92 Å
Ag ×2 at 0.5000 0.5000 0.8746; neighbours 4 Zn at 2.82 Å, 4 Ag at 2.90–2.92 Å, 4 Cd at 2.91 Å
Volume 67.5 Å³ per formula unit, formation energy -0.059 eV/atom

Li2Cu2Si8O19
Space group P1 (No. 1), 31 atoms in the conventional cell
Cell: a = 4.923 Å, b = 7.180 Å, c = 11.777 Å, α = 74.12 °, β = 85.40 °, γ = 71.66 °
Li ×1 at 0.4822 0.4193 0.3894; neighbours 4 O at 1.99–2.25 Å
Li ×1 at 0.0842 0.5966 0.6585; neighbours 4 O at 1.88–2.42 Å
Cu ×1 at 0.7139 0.0092 0.5805; neighbours 4 O at 1.90–2.00 Å
Cu ×1 at 0.3228 0.9959 0.4149; neighbours 4 O at 1.92–1.96 Å
Si ×1 at 0.8325 0.6806 0.0709; neighbours 4 O at 1.60–1.62 Å
Si ×1 at 0.0918 0.1489 0.8339; neighbours 4 O at 1.60–1.62 Å
Si ×1 at 0.0423 0.2879 0.5671; neighbours 4 O at 1.59–1.65 Å
Si ×1 at 0.2983 0.2596 0.1757; neighbours 4 O at 1.60–1.64 Å
Si ×1 at 0.5762 0.7373 0.8265; neighbours 4 O at 1.60–1.64 Å
Si ×1 at 0.9473 0.7265 0.4129; neighbours 4 O at 1.57–1.65 Å
Si ×1 at 0.2149 0.8428 0.1705; neighbours 4 O at 1.60–1.61 Å
Si ×1 at 0.5069 0.3086 0.9304; neighbours 4 O at 1.61 Å
O ×1 at 0.9856 0.8455 0.0791; neighbours 2 Si at 1.61 Å
O ×1 at 0.5268 0.7243 0.1334; neighbours 2 Si at 1.60 Å
O ×1 at 0.0508 0.3060 0.7032; neighbours 2 Si at 1.62–1.65 Å, 1 Li at 2.06 Å
O ×1 at 0.7499 0.2751 0.5258; neighbours 1 Si at 1.59 Å, 1 Cu at 1.90 Å, 1 Li at 1.99 Å
O ×1 at 0.0225 0.4585 0.1396; neighbours 2 Si at 1.60–1.61 Å
O ×1 at 0.3059 0.0975 0.5543; neighbours 1 Si at 1.59 Å, 2 Cu at 1.93–1.96 Å
O ×1 at 0.4144 0.2255 0.3051; neighbours 1 Si at 1.60 Å, 1 Cu at 1.95 Å, 1 Li at 2.03 Å
O ×1 at 0.2899 0.9271 0.8288; neighbours 2 Si at 1.60–1.63 Å
O ×1 at 0.5306 0.2867 0.0693; neighbours 2 Si at 1.61–1.64 Å
O ×1 at 0.7881 0.6976 0.9343; neighbours 2 Si at 1.61 Å
O ×1 at 0.1900 0.0677 0.1751; neighbours 2 Si at 1.60–1.63 Å
O ×1 at 0.7450 0.7683 0.7045; neighbours 1 Si at 1.60 Å, 1 Li at 1.88 Å, 1 Cu at 1.91 Å
O ×1 at 0.0219 0.8733 0.4816; neighbours 1 Si at 1.63 Å, 2 Cu at 1.96–2.00 Å, 1 Li at 2.42 Å
O ×1 at 0.4655 0.5377 0.8489; neighbours 2 Si at 1.62–1.64 Å
O ×1 at 0.6218 0.7637 0.3898; neighbours 1 Si at 1.57 Å, 1 Cu at 1.92 Å
O ×1 at 0.1525 0.7104 0.2984; neighbours 2 Si at 1.61–1.63 Å, 1 Li at 2.25 Å
O ×1 at 0.1048 0.4994 0.4991; neighbours 2 Si at 1.62–1.65 Å, 2 Li at 2.16–2.19 Å
O ×1 at 0.2287 0.2459 0.9135; neighbours 2 Si at 1.60 Å
O ×1 at 0.7753 0.1538 0.8819; neighbours 2 Si at 1.61 Å
Volume 380.0 Å³ per formula unit, formation energy -2.750 eV/atom

Na2ZrSi3O10
Space group P2_12_12_1 (No. 19), 64 atoms in the conventional cell
Cell: a = 6.973 Å, b = 9.726 Å, c = 13.218 Å
Na ×4 at 0.4155 0.3301 0.6294; neighbours 6 O at 2.29–2.67 Å
Na ×4 at 0.7114 0.0938 0.1018; neighbours 5 O at 2.43–2.86 Å
Zr ×4 at 0.2752 0.0420 0.2022; neighbours 6 O at 2.07–2.11 Å
Si ×4 at 0.3886 0.3800 0.1572; neighbours 4 O at 1.60–1.65 Å
Si ×4 at 0.7184 0.4786 0.0518; neighbours 4 O at 1.59–1.65 Å
Si ×4 at 0.0245 0.8140 0.3311; neighbours 4 O at 1.60–1.64 Å
O ×4 at 0.2248 0.0810 0.3573; neighbours 1 Si at 1.61 Å, 1 Zr at 2.11 Å, 1 Na at 2.33 Å
O ×4 at 0.4254 0.2177 0.1635; neighbours 1 Si at 1.60 Å, 1 Zr at 2.07 Å, 1 Na at 2.47 Å
O ×4 at 0.2930 0.9687 0.0554; neighbours 1 Si at 1.59 Å, 1 Zr at 2.07 Å
O ×4 at 0.1138 0.8647 0.2260; neighbours 1 Si at 1.60 Å, 1 Zr at 2.08 Å, 1 Na at 2.29 Å
O ×4 at 0.5402 0.9613 0.2437; neighbours 1 Si at 1.61 Å, 1 Zr at 2.08 Å, 1 Na at 2.57 Å
O ×4 at 0.0248 0.1535 0.1772; neighbours 1 Si at 1.60 Å, 1 Zr at 2.08 Å, 2 Na at 2.47–2.67 Å
O ×4 at 0.1594 0.4101 0.1366; neighbours 2 Si at 1.64 Å, 1 Na at 2.58 Å
O ×4 at 0.8188 0.3287 0.0774; neighbours 2 Si at 1.64–1.65 Å, 1 Na at 2.43 Å
O ×4 at 0.4870 0.4480 0.0551; neighbours 2 Si at 1.64 Å, 1 Na at 2.86 Å
O ×4 at 0.3741 0.7300 0.0192; neighbours 2 Na at 2.56–2.64 Å
Volume 224.1 Å³ per formula unit, formation energy -2.752 eV/atom

CaMg6Zr
Space group P4/mmm (No. 123), 8 atoms in the conventional cell
Cell: a = 6.447 Å, c = 4.638 Å
Ca ×1 at 0.0000 0.0000 0.5000; neighbours 12 Mg at 3.22–3.35 Å
Mg ×2 at 0.0000 0.5000 0.5000; neighbours 2 Zr at 3.22 Å, 2 Ca at 3.22 Å, 8 Mg at 3.25 Å
Mg ×4 at 0.7355 0.2645 0.0000; neighbours 8 Mg at 3.04–3.41 Å, 2 Zr at 3.16 Å, 2 Ca at 3.35 Å
Zr ×1 at 0.5000 0.5000 0.5000; neighbours 12 Mg at 3.16–3.22 Å
Volume 192.8 Å³ per formula unit, formation energy 0.022 eV/atom
Same arrangement of atoms: LiMg6Fe, Mg6TiCr, LiMg6Nb, LiMg6Ti


Crystal structure (±0.03 eV per atom)

AlPO4
Space group Cmc2_1 (No. 36), 216 atoms in the conventional cell
Cell: a = 33.439 Å, b = 14.565 Å, c = 8.398 Å
Al ×4 at 0.0000 0.9230 0.0613; neighbours 4 O at 1.71–1.73 Å
Al ×8 at 0.0827 0.1248 0.0273; neighbours 4 O at 1.71–1.76 Å
Al ×8 at 0.1854 0.4264 0.0295; neighbours 4 O at 1.73–1.74 Å
Al ×8 at 0.2249 0.1197 0.0214; neighbours 4 O at 1.72–1.74 Å
Al ×8 at 0.3430 0.2988 0.0298; neighbours 4 O at 1.72–1.75 Å
P ×8 at 0.3143 0.1180 0.9033; neighbours 4 O at 1.52 Å
P ×8 at 0.1560 0.2467 0.9028; neighbours 4 O at 1.51 Å
P ×4 at 0.5000 0.3738 0.4359; neighbours 4 O at 1.52 Å
P ×8 at 0.0826 0.9175 0.9040; neighbours 4 O at 1.51–1.52 Å
P ×8 at 0.2755 0.4233 0.8957; neighbours 4 O at 1.52 Å
O ×8 at 0.1525 0.6525 0.4480; neighbours 1 P at 1.52 Å, 1 Al at 1.73 Å
O ×8 at 0.3324 0.9630 0.4932; neighbours 1 P at 1.53 Å, 1 Al at 1.74 Å
O ×8 at 0.0864 0.9791 0.4264; neighbours 1 P at 1.52 Å, 1 Al at 1.74 Å
O ×8 at 0.1228 0.1934 0.9829; neighbours 1 P at 1.51 Å, 1 Al at 1.71 Å
O ×8 at 0.3829 0.6307 0.4859; neighbours 1 P at 1.51 Å, 1 Al at 1.72 Å
O ×8 at 0.4164 0.6034 0.2281; neighbours 1 P at 1.51 Å, 1 Al at 1.72 Å
O ×8 at 0.4620 0.3201 0.4726; neighbours 1 P at 1.52 Å, 1 Al at 1.76 Å
O ×8 at 0.2178 0.8954 0.7237; neighbours 1 P at 1.52 Å, 1 Al at 1.73 Å
O ×4 at 0.5000 0.4018 0.2622; neighbours 1 P at 1.52 Å, 1 Al at 1.71 Å
O ×8 at 0.2012 0.1403 0.5048; neighbours 1 P at 1.52 Å, 1 Al at 1.74 Å
O ×8 at 0.2686 0.0828 0.4355; neighbours 1 P at 1.52 Å, 1 Al at 1.73 Å
O ×8 at 0.0434 0.8825 0.9741; neighbours 1 P at 1.52 Å, 1 Al at 1.73 Å
O ×8 at 0.3422 0.7997 0.4112; neighbours 1 P at 1.52 Å, 1 Al at 1.75 Å
O ×8 at 0.2101 0.0219 0.9183; neighbours 1 P at 1.53 Å, 1 Al at 1.74 Å
O ×8 at 0.1528 0.2369 0.7242; neighbours 1 P at 1.51 Å, 1 Al at 1.72 Å
O ×8 at 0.3074 0.9088 0.2307; neighbours 1 P at 1.52 Å, 1 Al at 1.73 Å
O ×8 at 0.3036 0.7117 0.9599; neighbours 1 P at 1.52 Å, 1 Al at 1.72 Å
O ×4 at 0.5000 0.4587 0.5429; neighbours 1 P at 1.53 Å, 1 Al at 1.73 Å
O ×8 at 0.2254 0.6441 0.9803; neighbours 1 P at 1.53 Å, 1 Al at 1.73 Å
Volume 113.6 Å³ per formula unit, formation energy -17.91 eV per formula unit